# Relaxed crystal structures (computed, ±0.03 eV/atom)

Li3Cr2P3O12
Space group P2_1/c (No. 14), 80 atoms in the conventional cell
Cell: a = 8.524 Å, b = 8.561 Å, c = 14.659 Å, β = 125.45 °
Li ×4 at 0.3440 0.9327 0.2892; neighbours 5 O at 1.92–2.23 Å
Li ×4 at 0.3814 0.2702 0.1845; neighbours 4 O at 1.86–2.02 Å
Li ×4 at 0.0414 0.2270 0.8192; neighbours 4 O at 1.90–1.98 Å
Cr ×4 at 0.6316 0.4633 0.3876; neighbours 6 O at 1.91–2.05 Å
Cr ×4 at 0.1337 0.5405 0.8862; neighbours 6 O at 1.90–2.00 Å
P ×4 at 0.5415 0.7522 0.4987; neighbours 4 O at 1.51–1.54 Å
P ×4 at 0.9626 0.8990 0.8545; neighbours 4 O at 1.50–1.55 Å
P ×4 at 0.2508 0.6087 0.1469; neighbours 4 O at 1.50–1.55 Å
O ×4 at 0.6258 0.1355 0.5764; neighbours 1 P at 1.53 Å, 1 Li at 1.92 Å, 1 Cr at 1.96 Å
O ×4 at 0.4874 0.3512 0.4289; neighbours 1 P at 1.51 Å, 1 Cr at 1.91 Å
O ×4 at 0.9095 0.4025 0.8361; neighbours 1 P at 1.53 Å, 1 Li at 1.98 Å, 1 Cr at 1.99 Å
O ×4 at 0.2326 0.0956 0.1606; neighbours 1 P at 1.55 Å, 2 Li at 1.86–2.08 Å, 1 Cr at 2.02 Å
O ×4 at 0.7306 0.8413 0.5780; neighbours 1 P at 1.54 Å, 1 Li at 1.90 Å, 1 Cr at 1.95 Å
O ×4 at 0.1796 0.5791 0.0277; neighbours 1 P at 1.50 Å, 1 Cr at 1.90 Å
O ×4 at 0.5654 0.6635 0.4162; neighbours 1 P at 1.54 Å, 1 Cr at 1.93 Å, 1 Li at 2.00 Å
O ×4 at 0.1283 0.9464 0.9693; neighbours 1 P at 1.50 Å, 1 Cr at 1.91 Å
O ×4 at 0.9847 0.7368 0.8207; neighbours 1 P at 1.52 Å, 1 Li at 1.93 Å, 1 Cr at 1.99 Å
O ×4 at 0.3385 0.7749 0.1845; neighbours 1 P at 1.55 Å, 2 Li at 2.02 Å, 1 Cr at 2.02 Å
O ×4 at 0.9345 0.0231 0.7692; neighbours 1 P at 1.55 Å, 2 Li at 1.91–2.04 Å, 1 Cr at 2.00 Å
O ×4 at 0.4106 0.4869 0.2214; neighbours 1 P at 1.55 Å, 2 Li at 1.91–2.23 Å, 1 Cr at 2.05 Å
Volume 217.8 Å³ per formula unit, formation energy -2.570 eV/atom

LiCrP3O9
Space group P2_12_12_1 (No. 19), 56 atoms in the conventional cell
Cell: a = 7.773 Å, b = 8.263 Å, c = 11.404 Å
Li ×4 at 0.0273 0.8746 0.4313; neighbours 4 O at 1.85–2.04 Å
Cr ×4 at 0.1516 0.7372 0.1674; neighbours 4 O at 1.99–2.08 Å
P ×4 at 0.2562 0.4438 0.8909; neighbours 4 O at 1.46–1.61 Å
P ×4 at 0.1039 0.9448 0.6845; neighbours 4 O at 1.46–1.61 Å
P ×4 at 0.2243 0.2057 0.3879; neighbours 4 O at 1.48–1.60 Å
O ×4 at 0.8988 0.9519 0.7008; neighbours 2 P at 1.60 Å
O ×4 at 0.0681 0.1026 0.3694; neighbours 1 P at 1.50 Å, 1 Li at 2.04 Å, 1 Cr at 2.08 Å
O ×4 at 0.1418 0.8175 0.7867; neighbours 2 P at 1.57–1.60 Å
O ×4 at 0.3266 0.8954 0.2222; neighbours 1 P at 1.49 Å, 1 Cr at 1.99 Å
O ×4 at 0.1534 0.3847 0.3632; neighbours 2 P at 1.60 Å
O ×4 at 0.3791 0.3207 0.8415; neighbours 1 P at 1.51 Å, 1 Li at 2.04 Å, 1 Cr at 2.06 Å
O ×4 at 0.1993 0.4362 0.0132; neighbours 1 P at 1.46 Å, 1 Li at 1.94 Å
O ×4 at 0.1502 0.8760 0.5706; neighbours 1 P at 1.46 Å, 1 Li at 1.85 Å
O ×4 at 0.1808 0.8006 0.9999; neighbours 1 P at 1.48 Å, 1 Cr at 1.99 Å
Volume 183.1 Å³ per formula unit, formation energy -2.400 eV/atom